Mg2ECu9, E = Sm, Eu, Tb, Dy and Ho, space group P6_3/mmc (No. 194) (calculated, machine-learned potential, ±0.05 eV/atom)

Mg2SmCu9: a 5.010 Å; c 16.134 Å; volume per formula unit 175.4 Å³; E–Cu distance 2.89 Å; formation energy -0.150 eV/atom. Mg2EuCu9: a 5.055 Å; c 16.126 Å; volume per formula unit 178.4 Å³; E–Cu distance 2.92 Å; formation energy -0.102 eV/atom. Mg2TbCu9: a 4.991 Å; c 16.122 Å; volume per formula unit 173.9 Å³; E–Cu distance 2.88 Å; formation energy -0.150 eV/atom. Mg2DyCu9: a 4.984 Å; c 16.121 Å; volume per formula unit 173.4 Å³; E–Cu distance 2.88 Å; formation energy -0.152 eV/atom. Mg2HoCu9: a 4.978 Å; c 16.119 Å; volume per formula unit 173.0 Å³; E–Cu distance 2.87 Å; formation energy -0.152 eV/atom.